Crystal structure (computed, from a machine-learned potential, ±0.05 eV/atom)

### LuScRu2
Space group Fm-3m (No. 225), 16 atoms in the conventional cell
Cell: a = 6.489 Å
Lu ×4 at 0.0000 0.0000 0.0000; neighbours 8 Ru at 2.81 Å, 6 Sc at 3.24 Å, 12 Lu at 4.59 Å
Sc ×4 at 0.5000 0.5000 0.5000; neighbours 8 Ru at 2.81 Å, 6 Lu at 3.24 Å
Ru ×8 at 0.2500 0.7500 0.2500; neighbours 4 Lu at 2.81 Å, 4 Sc at 2.81 Å, 6 Ru at 3.24 Å
Volume 68.3 Å³ per formula unit, formation energy -0.447 eV/atom